# Relaxed crystal structures (computed, machine-learned potential, ±0.05 eV per atom)

VPt
Space group R-3m (No. 166), 6 atoms in the conventional cell
Cell: a = 2.724 Å, c = 13.251 Å
V ×3 at 0.6667 0.3333 0.8333; neighbours 6 Pt at 2.71 Å, 6 V at 2.72 Å
Pt ×3 at 0.3333 0.6667 0.6667; neighbours 6 V at 2.71 Å, 6 Pt at 2.72 Å
Volume 28.4 Å³ per formula unit, formation energy -0.69 eV per formula unit

VPt3
Space group Pm-3m (No. 221), 4 atoms in the conventional cell
Cell: a = 3.871 Å
V ×1 at 0.0000 0.0000 0.0000; neighbours 12 Pt at 2.74 Å
Pt ×3 at 0.5000 0.5000 0.0000; neighbours 8 Pt at 2.74 Å, 4 V at 2.74 Å
Volume 58.0 Å³ per formula unit, formation energy -1.81 eV per formula unit

V3Pt
Space group Pm-3n (No. 223), 8 atoms in the conventional cell
Cell: a = 4.799 Å
V ×6 at 0.0000 0.7500 0.5000; neighbours 10 V at 2.40–2.94 Å, 4 Pt at 2.68 Å
Pt ×2 at 0.0000 0.0000 0.0000; neighbours 12 V at 2.68 Å
Volume 55.3 Å³ per formula unit, formation energy -1.90 eV per formula unit

WPt
Space group R-3m (No. 166), 6 atoms in the conventional cell
Cell: a = 2.773 Å, c = 13.710 Å
Pt ×3 at 0.3333 0.6667 0.6667; neighbours 6 Pt at 2.77 Å, 6 W at 2.79 Å
W ×3 at 0.0000 0.0000 0.5000; neighbours 6 W at 2.77 Å, 6 Pt at 2.79 Å
Volume 30.4 Å³ per formula unit, formation energy -0.07 eV per formula unit

WPt2
Space group Immm (No. 71), 6 atoms in the conventional cell
Cell: a = 2.758 Å, b = 3.938 Å, c = 8.240 Å
Pt ×4 at 0.5000 0.5000 0.1638; neighbours 7 Pt at 2.70–2.79 Å, 5 W at 2.76 Å
W ×2 at 0.5000 0.5000 0.5000; neighbours 10 Pt at 2.76 Å, 4 W at 2.76–3.94 Å
Volume 44.7 Å³ per formula unit, formation energy -1.04 eV per formula unit

YPt
Space group Pnma (No. 62), 8 atoms in the conventional cell
Cell: a = 6.995 Å, b = 4.456 Å, c = 5.543 Å
Y ×4 at 0.1817 0.7500 0.6404; neighbours 7 Pt at 2.88–3.00 Å, 10 Y at 3.68–4.46 Å
Pt ×4 at 0.0421 0.7500 0.1522; neighbours 2 Pt at 2.86 Å, 7 Y at 2.88–3.00 Å
Volume 43.2 Å³ per formula unit, formation energy -2.44 eV per formula unit